Relaxed crystal structure (computed, machine-learned potential, ±0.03 eV per atom)

BaTb2S4
Space group Pnma (No. 62), 28 atoms in the conventional cell
Cell: a = 12.160 Å, b = 4.040 Å, c = 14.500 Å
Ba ×4 at 0.7566 0.2500 0.8387; neighbours 8 S at 3.18–3.37 Å
Tb ×4 at 0.4300 0.2500 0.8918; neighbours 6 S at 2.70–2.76 Å
Tb ×4 at 0.4219 0.2500 0.3978; neighbours 6 S at 2.71–2.78 Å
S ×4 at 0.2085 0.2500 0.3332; neighbours 3 Tb at 2.76 Å, 2 Ba at 3.24 Å
S ×4 at 0.1267 0.2500 0.0226; neighbours 3 Tb at 2.75–2.78 Å, 2 Ba at 3.18 Å
S ×4 at 0.0204 0.2500 0.7827; neighbours 3 Tb at 2.71–2.76 Å, 2 Ba at 3.31–3.37 Å
S ×4 at 0.4191 0.2500 0.0780; neighbours 3 Tb at 2.70–2.76 Å, 2 Ba at 3.18 Å
Volume 178.1 Å³ per formula unit, formation energy -17.26 eV per formula unit

---

Relaxed crystal structure (±0.04 eV per atom)

Ba2ThS6
Space group P4_2/nmc (No. 137), 18 atoms in the conventional cell, origin choice 2
Cell: a = 5.465 Å, c = 15.963 Å
Ba ×4 at 0.2500 0.7500 0.8878; neighbours 10 S at 3.24–3.81 Å
Th ×2 at 0.2500 0.7500 0.2500; neighbours 8 S at 2.77–2.88 Å
S ×8 at 0.5583 0.2500 0.9183; neighbours 1 S at 2.09 Å, 1 Th at 2.88 Å, 3 Ba at 3.25–3.27 Å
S ×4 at 0.2500 0.2500 0.7217; neighbours 2 Th at 2.77 Å, 4 Ba at 3.24–3.81 Å
Volume 238.3 Å³ per formula unit, formation energy -17.49 eV per formula unit
Same arrangement of atoms: Ba2US6